Crystal structures of CaTiGe2O6 (computed, from a machine-learned potential, ±1.5 kcal/mol)

1) C2/c, 118.0 Å³ per formula unit, relative energy 22.1 kcal/mol; a = 10.756 Å, b = 8.616 Å, c = 5.228 Å, β = 103.0 °
   Ca: 8 O at 2.30–2.62 Å
   Ti: 6 O at 1.82–2.14 Å
   Ge: 4 O at 1.82–1.90 Å, 1 Ge at 2.55 Å
   O: 1 to 2 Ge at 1.82–1.90 Å, 1 to 2 Ca at 2.30–2.62 Å, 0 to 2 Ti at 1.82–2.14 Å

2) P2_1/c, 132.8 Å³ per formula unit, relative energy 0.0 kcal/mol; a = 11.621 Å, b = 8.613 Å, c = 5.346 Å, β = 97.1 °
   Ca: 8 O at 2.33–2.66 Å
   Ti: 6 O at 1.78–2.20 Å
   Ge: 3 to 4 O at 1.71–1.93 Å
   O: 0 to 2 Ge at 1.71–1.93 Å, 1 to 2 Ca at 2.33–2.66 Å, 0 to 2 Ti at 1.78–2.20 Å

Crystal structures of Ti3V3Ge5 (±7 meV/atom)

1) Immm, 167.5 Å³ per formula unit, relative energy 178 meV/atom
   Ti: 6 to 7 Ge at 2.56–2.85 Å, 4 Ti at 2.62–2.88 Å, 2 to 4 V at 2.90–3.40 Å
   V: 4 to 6 V at 2.55–3.77 Å, 6 Ge at 2.59–2.82 Å, 0 to 4 Ti at 2.90–3.40 Å
   Ge: 2 to 6 Ti at 2.56–2.85 Å, 2 to 4 V at 2.59–2.82 Å, 0 to 2 Ge at 2.55–2.68 Å
2) C2/m, 162.6 Å³ per formula unit, relative energy 0 meV/atom
   Ti: 7 Ge at 2.48–2.88 Å, 4 Ti at 3.05–3.63 Å, 4 to 6 V at 3.06–3.60 Å
   V: 6 to 7 Ge at 2.46–2.78 Å, 2 to 3 V at 2.51–3.10 Å, 5 to 6 Ti at 3.06–3.60 Å
   Ge: 2 to 5 V at 2.46–2.78 Å, 0 to 2 Ge at 2.50–2.72 Å, 3 to 6 Ti at 2.48–2.88 Å

Crystal structures of TiCuGe (±1.9 kJ/mol)

a) Pnma, 43.2 Å³ per formula unit, relative energy 0.0 kJ/mol; a = 6.258 Å, b = 3.812 Å, c = 7.249 Å
   Ti (0.021, 0.250, 0.686): 5 Ge at 2.65–2.74 Å, 6 Cu at 2.84–2.94 Å, 6 Ti at 3.26–3.81 Å
   Cu (0.153, 0.250, 0.066): 4 Ge at 2.38–2.47 Å, 6 Ti at 2.84–2.94 Å, 2 Cu at 2.86 Å
   Ge (0.762, 0.250, 0.117): 4 Cu at 2.38–2.47 Å, 5 Ti at 2.65–2.74 Å
b) Cmcm, 43.5 Å³ per formula unit, relative energy 28.5 kJ/mol; a = 3.733 Å, b = 9.143 Å, c = 5.100 Å
   Ti (0.500, 0.299, 0.250): 5 Ge at 2.58–2.80 Å, 6 Cu at 2.91–3.02 Å, 6 Ti at 3.28–3.73 Å
   Cu (0.500, 0.000, 0.000): 4 Ge at 2.46 Å, 2 Cu at 2.55 Å, 6 Ti at 2.91–3.02 Å
   Ge (0.000, 0.105, 0.250): 4 Cu at 2.46 Å, 5 Ti at 2.58–2.80 Å